Lowest-energy products of mixtures of solids, 0 K (computed)

CaO + Pt: no products of lower energy found
PmBr3 + Pa: no products of lower energy found
SbBr3 + SnBr2: no products of lower energy found
SnBr2 + PmBr3: no products of lower energy found

---

LaF3 + Ir: no products of lower energy found
Er2S3 + 2 Ce -> Er + 2 CeS + ErS   -47 ± 6 kcal/mol